# Crystal structures of CoFe2N2 (computed, from a machine-learned potential, ±0.8 kcal/mol)

1) P-3m1, 45.2 Å³ per formula unit, relative energy 15.8 kcal/mol; a = 2.808 Å, c = 6.616 Å
   Fe (0.667, 0.333, 0.158): 3 N at 1.93 Å, 3 Fe at 2.64 Å
   Co (0.000, 0.000, 0.500): 6 N at 2.02 Å
   N (0.667, 0.333, 0.683): 3 Fe at 1.93 Å, 3 Co at 2.02 Å

2) I4/mmm, 47.1 Å³ per formula unit, relative energy 0.0 kcal/mol; a = 2.842 Å, c = 11.666 Å
   Fe (0.000, 0.000, 0.152): 5 N at 2.01–2.19 Å
   Co (0.500, 0.500, 0.000): 2 N at 1.87 Å
   N (0.500, 0.500, 0.160): 1 Co at 1.87 Å, 5 Fe at 2.01–2.19 Å


# Crystal structures of CoFe2O4 (±5 kJ/mol)

1) P3_121, 72.8 Å³ per formula unit, relative energy 3.6 kJ/mol
   Fe: 4 to 6 O at 1.88–2.02 Å
   Co: 6 O at 2.05–2.10 Å
   O: 2 to 3 Fe at 1.88–2.02 Å, 1 to 2 Co at 2.05–2.10 Å
2) Cm, 73.0 Å³ per formula unit, relative energy 4.4 kJ/mol
   Fe: 4 to 6 O at 1.87–2.07 Å
   Co: 4 to 6 O at 1.95–2.11 Å
   O: 2 to 4 Fe at 1.87–2.07 Å, 0 to 2 Co at 1.95–2.11 Å
3) Fd-3m, 73.9 Å³ per formula unit, relative energy 0.0 kJ/mol
   Fe: 6 O at 2.02 Å
   Co: 4 O at 1.97 Å
   O: 1 Co at 1.97 Å, 3 Fe at 2.02 Å
4) Cm, 73.1 Å³ per formula unit, relative energy 4.9 kJ/mol
   Fe: 4 to 6 O at 1.87–2.07 Å
   Co: 4 to 6 O at 1.95–2.11 Å
   O: 2 to 4 Fe at 1.87–2.07 Å, 0 to 2 Co at 1.95–2.11 Å